# Lowest-energy products of mixtures of solids, 0 K (computed)

GeTe + SrTe: no products of lower energy found
SnO2 + IrO2: no products of lower energy found
PdCl2 + WCl6: no products of lower energy found